## Relaxed crystal structure (calculated, machine-learned potential, ±0.7 kcal/mol per atom)

MgMo3WTe2Se4S2
Space group P1 (No. 1), 13 atoms in the conventional cell
Cell: a = 3.299 Å, b = 3.299 Å, c = 37.841 Å, α = 88.98 °, β = 88.12 °, γ = 60.00 °
Mg ×1 at 0.9915 0.4593 0.4398; neighbours 2 Se at 2.81–2.88 Å
Te ×1 at 0.8046 0.4483 0.9460; neighbours 3 Mo at 2.68 Å, 6 Te at 3.30 Å
Te ×1 at 0.8414 0.4504 0.8463; neighbours 3 Mo at 2.68 Å, 6 Te at 3.30 Å
Mo ×1 at 0.4896 0.1160 0.8962; neighbours 6 Te at 2.68 Å, 6 Mo at 3.30 Å
Mo ×1 at 0.6163 0.1267 0.5580; neighbours 6 Se at 2.53 Å
Mo ×1 at 0.8884 0.4544 0.7221; neighbours 6 S at 2.43 Å
W ×1 at 0.3661 0.7922 0.3194; neighbours 6 Se at 2.53 Å
Se ×1 at 0.0489 0.4597 0.2754; neighbours 3 W at 2.53 Å
Se ×1 at 0.9336 0.4591 0.6019; neighbours 3 Mo at 2.53 Å
Se ×1 at 0.9658 0.4609 0.5141; neighbours 3 Mo at 2.53 Å, 1 Mg at 2.81 Å
Se ×1 at 0.0166 0.4580 0.3635; neighbours 3 W at 2.53 Å, 1 Mg at 2.88 Å
S ×1 at 0.5697 0.1219 0.6821; neighbours 3 Mo at 2.43 Å
S ×1 at 0.5403 0.1202 0.7622; neighbours 3 Mo at 2.43 Å
Volume 356.4 Å³ per formula unit, formation energy -164 kcal/mol